# Crystal structures (calculated, machine-learned potential, ±5 kJ/mol per atom)

### NaClO3
Space group R3 (No. 146), 60 atoms in the conventional cell
Cell: a = 10.357 Å, c = 12.453 Å
Na ×9 at 0.7396 0.9873 0.8815; neighbours 4 O at 2.28–2.86 Å, 3 Cl at 2.65–2.99 Å
Na ×3 at 0.6667 0.3333 0.0197; neighbours 3 O at 2.33 Å, 1 Cl at 2.70 Å
Cl ×9 at 0.8226 0.6007 0.6897; neighbours 2 O at 1.55–1.60 Å, 2 Na at 2.95–2.99 Å
Cl ×3 at 0.6667 0.3333 0.2362; neighbours 4 Na at 2.65–2.70 Å
O ×9 at 0.6195 0.1281 0.6474; neighbours 1 Cl at 1.55 Å, 1 Na at 2.28 Å
O ×9 at 0.2921 0.8936 0.7703; neighbours 1 O at 1.20 Å, 1 Na at 2.86 Å
O ×9 at 0.3916 0.8679 0.7869; neighbours 1 O at 1.20 Å
O ×9 at 0.4586 0.3634 0.0277; neighbours 1 Cl at 1.60 Å, 3 Na at 2.33–2.63 Å
Volume 96.4 Å³ per formula unit, formation energy -279 kJ/mol

### Dy4PtGa12
Space group Im-3m (No. 229), 34 atoms in the conventional cell
Cell: a = 8.517 Å
Dy ×8 at 0.2500 0.2500 0.2500; neighbours 12 Ga at 3.01–3.04 Å, 2 Pt at 3.69 Å, 6 Dy at 4.26 Å
Ga ×12 at 0.7962 0.5000 0.5000; neighbours 1 Pt at 2.52 Å, 4 Ga at 2.75 Å, 4 Dy at 3.04 Å
Ga ×12 at 0.7500 0.5000 0.0000; neighbours 8 Ga at 2.75–3.01 Å, 4 Dy at 3.01 Å
Pt ×2 at 0.0000 0.0000 0.0000; neighbours 6 Ga at 2.52 Å, 8 Dy at 3.69 Å
Volume 309.0 Å³ per formula unit, formation energy -1188 kJ/mol